DyP5O14 polymorphs (calculated, ±13 kJ/mol)

1) P2_1/c, 245.1 Å³ per formula unit, energy above the lowest 5.1 kJ/mol; a = 8.664 Å, b = 8.815 Å, c = 12.836 Å, β = 90.7 °
   Dy: 8 O at 2.31–2.44 Å
   P: 4 O at 1.46–1.62 Å
   O: 1 to 2 P at 1.46–1.62 Å, 0 to 1 Dy at 2.31–2.44 Å
2) Pnma, 246.0 Å³ per formula unit, energy above the lowest 0.0 kJ/mol; a = 8.673 Å, b = 12.728 Å, c = 8.916 Å
   Dy: 8 O at 2.28–2.48 Å
   P: 4 O at 1.46–1.62 Å
   O: 1 to 2 P at 1.46–1.62 Å, 0 to 1 Dy at 2.28–2.48 Å
3) C2/c, 253.8 Å³ per formula unit, energy above the lowest 1.1 kJ/mol; a = 12.856 Å, b = 12.736 Å, c = 12.402 Å, β = 91.3 °
   Dy: 8 O at 2.28–2.38 Å
   P: 4 O at 1.46–1.63 Å
   O: 1 to 2 P at 1.46–1.63 Å, 0 to 1 Dy at 2.28–2.38 Å


DyPdSb polymorphs (±0.5 kcal/mol)

1) P6_3mc, 64.8 Å³ per formula unit, energy above the lowest 1.5 kcal/mol; a = 4.532 Å, c = 7.283 Å
   Dy (0.000, 0.000, 0.500): 6 Pd at 2.92–3.52 Å, 6 Sb at 3.09–3.30 Å, 8 Dy at 3.64–4.53 Å
   Sb (0.333, 0.667, 0.725): 4 Pd at 2.71–2.92 Å, 6 Dy at 3.09–3.30 Å
   Pd (0.667, 0.333, 0.824): 4 Sb at 2.71–2.92 Å, 6 Dy at 2.92–3.52 Å
2) F-43m, 68.8 Å³ per formula unit, energy above the lowest 0.0 kcal/mol; a = 6.503 Å
   Dy (0.000, 0.000, 0.500): 4 Pd at 2.82 Å, 6 Sb at 3.25 Å, 12 Dy at 4.60 Å
   Sb (0.000, 0.500, 0.500): 4 Pd at 2.82 Å, 6 Dy at 3.25 Å
   Pd (0.250, 0.250, 0.750): 4 Dy at 2.82 Å, 4 Sb at 2.82 Å


DyPt2Ge2 polymorphs (±7 meV/atom)

A) P4/nmm, 89.6 Å³ per formula unit, energy above the lowest 0 meV/atom; a = 4.196 Å, c = 10.179 Å; origin choice 2
   Dy (0.750, 0.750, 0.248): 8 Ge at 3.18–3.31 Å, 9 Pt at 3.22–3.88 Å, 4 Dy at 4.20 Å
   Ge (0.750, 0.750, 0.865): 5 Pt at 2.40–2.51 Å, 4 Dy at 3.18 Å
   Ge (0.250, 0.750, 0.500): 4 Pt at 2.48 Å, 4 Dy at 3.31 Å
   Pt (0.750, 0.750, 0.629): 5 Ge at 2.40–2.48 Å, 5 Dy at 3.22–3.88 Å
   Pt (0.250, 0.750, 0.000): 4 Ge at 2.51 Å, 4 Pt at 2.97 Å, 4 Dy at 3.28 Å
B) C2/m, 90.9 Å³ per formula unit, energy above the lowest 27 meV/atom; a = 5.658 Å, b = 6.773 Å, c = 5.402 Å, β = 118.5 °
   Dy (0.500, 0.500, 0.000): 10 Ge at 2.97–3.61 Å, 8 Pt at 3.07–3.43 Å, 4 Dy at 4.41 Å
   Ge (0.596, 0.000, 0.263): 4 Pt at 2.49–2.52 Å, 1 Ge at 2.51 Å, 5 Dy at 2.97–3.61 Å
   Pt (0.500, 0.285, 0.500): 4 Ge at 2.49–2.52 Å, 3 Pt at 2.87–2.91 Å, 4 Dy at 3.07–3.43 Å